# Crystal structures (computed, ±0.03 eV/atom)

### Cr2FeSe4
Space group C2/m (No. 12), 14 atoms in the conventional cell
Cell: a = 13.303 Å, b = 3.618 Å, c = 6.282 Å, β = 117.76 °
Cr ×4 at 0.2435 0.5000 0.2260; neighbours 6 Se at 2.49–2.57 Å
Fe ×2 at 0.0000 0.0000 0.5000; neighbours 6 Se at 2.55–2.62 Å
Se ×4 at 0.3645 0.0000 0.5282; neighbours 3 Cr at 2.55–2.57 Å, 2 Fe at 2.62 Å
Se ×4 at 0.3768 0.5000 0.0441; neighbours 3 Cr at 2.49–2.52 Å, 1 Fe at 2.55 Å
Volume 133.8 Å³ per formula unit, formation energy -0.619 eV/atom

### Zn3Cr8FeSe16
Space group R3m (No. 160), 84 atoms in the conventional cell
Cell: a = 7.406 Å, c = 36.284 Å
Zn ×3 at 0.6667 0.3333 0.1458; neighbours 4 Se at 2.44 Å
Zn ×3 at 0.0000 0.0000 0.1875; neighbours 4 Se at 2.44 Å
Zn ×3 at 0.6667 0.3333 0.0208; neighbours 4 Se at 2.44 Å
Cr ×3 at 0.6667 0.3333 0.3333; neighbours 6 Se at 2.52 Å
Cr ×3 at 0.3333 0.6667 0.1667; neighbours 6 Se at 2.52 Å
Cr ×9 at 0.5001 0.0001 0.2499; neighbours 6 Se at 2.52 Å
Cr ×9 at 0.1666 0.3332 0.0834; neighbours 6 Se at 2.52 Å
Fe ×3 at 0.0000 0.0000 0.3126; neighbours 4 Se at 2.44 Å
Se ×3 at 0.6667 0.3333 0.2131; neighbours 1 Zn at 2.44 Å, 3 Cr at 2.52 Å
Se ×3 at 0.3333 0.6667 0.0465; neighbours 1 Fe at 2.44 Å, 3 Cr at 2.53 Å
Se ×9 at 0.8207 0.6415 0.2901; neighbours 1 Fe at 2.44 Å, 3 Cr at 2.52 Å
Se ×9 at 0.4871 0.9743 0.1234; neighbours 1 Zn at 2.44 Å, 3 Cr at 2.52 Å
Se ×3 at 0.3333 0.6667 0.2868; neighbours 1 Zn at 2.44 Å, 3 Cr at 2.52 Å
Se ×3 at 0.0000 0.0000 0.1202; neighbours 1 Zn at 2.44 Å, 3 Cr at 2.52 Å
Se ×9 at 0.1795 0.3590 0.2099; neighbours 1 Zn at 2.44 Å, 3 Cr at 2.52 Å
Se ×9 at 0.8462 0.6924 0.0433; neighbours 1 Zn at 2.44 Å, 3 Cr at 2.52 Å
Volume 574.5 Å³ per formula unit, formation energy -0.761 eV/atom

* * *

# Crystal structure (±1.2 kcal/mol per atom)

CrFeSi2
Space group P2_1 (No. 4), 8 atoms in the conventional cell
Cell: a = 4.541 Å, b = 4.504 Å, c = 4.546 Å, β = 90.82 °
Cr ×2 at 0.8935 0.3641 0.3697; neighbours 7 Si at 2.33–2.55 Å, 2 Cr at 2.72 Å, 4 Fe at 2.77–2.81 Å
Fe ×2 at 0.3859 0.6369 0.1390; neighbours 7 Si at 2.25–2.54 Å, 4 Cr at 2.77–2.81 Å, 2 Fe at 2.79 Å
Si ×2 at 0.5901 0.6535 0.6628; neighbours 3 Cr at 2.33–2.54 Å, 4 Fe at 2.36–2.54 Å
Si ×2 at 0.0977 0.3455 0.8540; neighbours 3 Fe at 2.25–2.53 Å, 4 Cr at 2.38–2.55 Å
Volume 46.5 Å³ per formula unit, formation energy −26 kcal/mol